Crystal structures (calculated, from a machine-learned potential, ±0.05 eV per atom)

### Li3MnP2O8
Space group P2_1 (No. 4), 56 atoms in the conventional cell
Cell: a = 7.800 Å, b = 10.206 Å, c = 8.315 Å, β = 105.69 °
Li ×2 at 0.2164 0.3167 0.4397; neighbours 4 O at 1.87–2.33 Å
Li ×2 at 0.1576 0.6430 0.9329; neighbours 4 O at 1.84–2.01 Å
Li ×2 at 0.1616 0.8512 0.4243; neighbours 4 O at 1.93–2.06 Å
Li ×2 at 0.8820 0.6683 0.1248; neighbours 3 O at 1.81–1.87 Å
Li ×2 at 0.6826 0.8522 0.8930; neighbours 4 O at 1.88–2.08 Å
Li ×2 at 0.0258 0.0694 0.5250; neighbours 4 O at 1.90–2.02 Å
Mn ×2 at 0.6161 0.3438 0.8778; neighbours 5 O at 1.90–2.02 Å
Mn ×2 at 0.3946 0.6569 0.6309; neighbours 5 O at 1.87–2.02 Å
P ×2 at 0.2244 0.4136 0.7405; neighbours 4 O at 1.51–1.57 Å
P ×2 at 0.7932 0.5910 0.7676; neighbours 4 O at 1.51–1.60 Å
P ×2 at 0.2810 0.9144 0.8095; neighbours 4 O at 1.49–1.57 Å
P ×2 at 0.6879 0.0835 0.6765; neighbours 4 O at 1.50–1.59 Å
O ×2 at 0.1851 0.0389 0.7473; neighbours 1 P at 1.49 Å, 2 Li at 1.86–1.95 Å
O ×2 at 0.3071 0.6652 0.1688; neighbours 1 P at 1.52 Å, 1 Mn at 1.99 Å, 1 Li at 2.01 Å
O ×2 at 0.2592 0.4441 0.2814; neighbours 1 P at 1.50 Å, 2 Li at 1.88–1.94 Å
O ×2 at 0.1910 0.8313 0.9226; neighbours 1 P at 1.57 Å, 1 Mn at 1.92 Å, 1 Li at 1.95 Å
O ×2 at 0.0780 0.3972 0.5764; neighbours 1 P at 1.53 Å, 3 Li at 1.93–2.02 Å
O ×2 at 0.3053 0.8343 0.6619; neighbours 1 P at 1.53 Å, 1 Mn at 1.98 Å, 1 Li at 2.00 Å
O ×2 at 0.6208 0.6691 0.7821; neighbours 1 P at 1.60 Å, 1 Mn at 1.87 Å, 1 Li at 2.08 Å
O ×2 at 0.4646 0.9308 0.9443; neighbours 1 P at 1.57 Å, 1 Mn at 1.97 Å, 1 Li at 2.03 Å
O ×2 at 0.9263 0.6090 0.9352; neighbours 1 P at 1.51 Å, 2 Li at 1.81–1.84 Å
O ×2 at 0.8587 0.6460 0.6262; neighbours 1 P at 1.51 Å, 2 Li at 1.87–1.90 Å
O ×2 at 0.1774 0.3461 0.8841; neighbours 1 P at 1.51 Å, 2 Li at 1.87 Å
O ×2 at 0.3968 0.3527 0.7091; neighbours 1 P at 1.57 Å, 1 Mn at 1.90 Å, 1 Li at 2.33 Å
O ×2 at 0.5078 0.0970 0.5412; neighbours 1 P at 1.55 Å, 1 Mn at 1.90 Å
O ×2 at 0.7375 0.0614 0.2259; neighbours 1 P at 1.55 Å, 1 Li at 1.92 Å, 1 Mn at 2.02 Å
O ×2 at 0.8086 0.1507 0.5738; neighbours 1 P at 1.59 Å, 1 Mn at 1.99 Å, 2 Li at 2.02–2.06 Å
O ×2 at 0.7418 0.4451 0.7354; neighbours 1 P at 1.55 Å, 1 Li at 1.95 Å, 1 Mn at 2.02 Å
Volume 159.3 Å³ per formula unit, formation energy -35.10 eV per formula unit

### ZrOs2
Space group P6_3/mmc (No. 194), 12 atoms in the conventional cell
Cell: a = 5.189 Å, c = 8.534 Å
Zr ×4 at 0.3333 0.6667 0.0666; neighbours 12 Os at 3.03–3.07 Å, 4 Zr at 3.13–3.20 Å
Os ×6 at 0.1720 0.3440 0.7500; neighbours 6 Os at 2.51–2.68 Å, 6 Zr at 3.03–3.07 Å
Os ×2 at 0.0000 0.0000 0.0000; neighbours 6 Os at 2.63 Å, 6 Zr at 3.05 Å
Volume 49.7 Å³ per formula unit, formation energy -1.14 eV per formula unit
Same arrangement of atoms: ZrAl2, TmRe2, Cu2Cd, DyRu2